Crystal structures (calculated, ±0.05 eV per atom)

LiSr2O12
Space group P1 (No. 1), 15 atoms in the conventional cell
Cell: a = 5.183 Å, b = 5.851 Å, c = 7.436 Å, α = 89.67 °, β = 70.98 °, γ = 72.52 °
Sr ×1 at 0.5553 0.1688 0.2429; neighbours 12 O at 2.54–3.22 Å
Sr ×1 at 0.3940 0.8036 0.7740; neighbours 10 O at 2.53–2.82 Å
Li ×1 at 0.0122 0.4654 0.9989; neighbours 6 O at 2.03–2.33 Å
O ×1 at 0.2029 0.1348 0.0730; neighbours 1 O at 1.34 Å, 1 Li at 2.05 Å, 3 Sr at 2.59–3.12 Å
O ×1 at 0.5702 0.7589 0.3911; neighbours 1 O at 1.30 Å, 2 Sr at 2.62–2.68 Å
O ×1 at 0.8828 0.8374 0.9761; neighbours 1 O at 1.34 Å, 1 Li at 2.10 Å, 2 Sr at 2.53 Å
O ×1 at 0.3820 0.1976 0.6149; neighbours 1 O at 1.33 Å, 2 Sr at 2.58–2.60 Å
O ×1 at 0.0864 0.0694 0.2464; neighbours 1 O at 1.34 Å, 2 Sr at 2.65 Å
O ×1 at 0.7101 0.5467 0.2964; neighbours 1 O at 1.30 Å, 1 Li at 2.21 Å, 1 Sr at 2.64 Å
O ×1 at 0.8558 0.9125 0.8107; neighbours 1 O at 1.34 Å, 3 Sr at 2.59–3.22 Å
O ×1 at 0.2800 0.4053 0.7237; neighbours 1 O at 1.33 Å, 1 Li at 2.03 Å, 1 Sr at 2.63 Å
O ×1 at 0.0417 0.5104 0.4011; neighbours 1 O at 1.22 Å, 1 Sr at 2.69 Å
O ×1 at 0.4110 0.5275 0.0452; neighbours 1 O at 1.34 Å, 1 Li at 2.33 Å, 2 Sr at 2.58–2.62 Å
O ×1 at 0.9378 0.7105 0.4875; neighbours 1 O at 1.22 Å, 1 Sr at 2.82 Å
O ×1 at 0.6777 0.4511 0.9182; neighbours 1 O at 1.34 Å, 1 Li at 2.03 Å, 2 Sr at 2.60–2.92 Å
Volume 202.3 Å³ per formula unit, formation energy -14.30 eV per formula unit

---

CrAlGe
Space group F222 (No. 22), 24 atoms in the conventional cell
Cell: a = 4.745 Å, b = 8.194 Å, c = 8.587 Å
Al ×8 at 0.5000 0.3290 0.5000; neighbours 5 Cr at 2.54–2.76 Å, 2 Ge at 2.56 Å, 3 Al at 2.70–2.80 Å
Cr ×4 at 0.5000 0.0000 0.5000; neighbours 4 Ge at 2.54 Å, 6 Al at 2.70–2.76 Å, 4 Cr at 3.20 Å
Cr ×4 at 0.2500 0.2500 0.2500; neighbours 4 Al at 2.54 Å, 6 Ge at 2.72–2.74 Å, 4 Cr at 3.20 Å
Ge ×8 at 0.2500 0.4184 0.7500; neighbours 5 Cr at 2.54–2.74 Å, 2 Al at 2.56 Å, 3 Ge at 2.72–2.76 Å
Volume 41.7 Å³ per formula unit, formation energy -0.25 eV per formula unit

---

ICl4O4
Space group P2_1/c (No. 14), 18 atoms in the conventional cell
Cell: a = 8.414 Å, b = 4.235 Å, c = 12.379 Å, β = 101.31 °
I ×2 at 0.0000 0.0000 0.0000; neighbours 4 Cl at 2.43–2.46 Å
Cl ×4 at 0.2866 0.9907 0.9920; neighbours 1 I at 2.43 Å
Cl ×4 at 0.9528 0.4047 0.8546; neighbours 1 I at 2.46 Å
O ×4 at 0.5299 0.9799 0.6654; neighbours 1 O at 1.21 Å
O ×4 at 0.6650 0.9552 0.7195; neighbours 1 O at 1.21 Å
Volume 216.3 Å³ per formula unit, formation energy -0.24 eV per formula unit

---

K2AuSbF6
Space group Fm-3m (No. 225), 40 atoms in the conventional cell
Cell: a = 9.139 Å
K ×8 at 0.7500 0.2500 0.7500; neighbours 12 F at 3.23 Å
Sb ×4 at 0.0000 0.0000 0.5000; neighbours 6 F at 2.15 Å
Au ×4 at 0.0000 0.0000 0.0000
F ×24 at 0.7353 0.5000 0.5000; neighbours 1 Sb at 2.15 Å, 4 K at 3.23 Å
Volume 190.8 Å³ per formula unit, formation energy -20.51 eV per formula unit